Lowest-energy products of mixtures of solids, 0 K (calculated, from a machine-learned potential)

SnBr4 + CoBr2: no products of lower energy found

AcI3 + PbI2: no products of lower energy found

* * *

SnBr4 + 2 Hg ⟶ Hg2Br2 + SnBr2   -0.64 ± 0.14 eV
2 SiCl4 + 5 V ⟶ 4 VCl2 + VSi2   -5.76 ± 0.3 eV
FeS + Mg ⟶ Fe + MgS   -2.56 ± 0.1 eV
MgF2 + Th: no products of lower energy found
EuCl3 + Os: no products of lower energy found
PdO + Ga2O3: no products of lower energy found
Tm2O3 + Ho: no products of lower energy found
HfO2 + ZnO: no products of lower energy found

* * *

Bond lengths by coordination number

- Sn(IV)–Br: neighbours 6, average length, median 2.59 Å, average length, middle 80% 2.58–2.60 Å, crystals 5, example Rb2SnBr6

* * *

Lowest-energy products of mixtures of solids, 0 K

SnBr2 + Ag: no products of lower energy found
SiF4 + CeF3: no products of lower energy found
7 KF + 7 ScF3 ⟶ K5Sc3F14 + 2 KSc2F7   −325 ± 30 kJ/mol
CeCl3 + 3 Cs ⟶ Ce + 3 CsCl   −273 ± 13 kJ/mol
3 MoO3 + 3 Co ⟶ CoO + Co2Mo3O8   −278 ± 30 kJ/mol
BeS + Np2S5: no products of lower energy found

* * *

Reaction energies between solids at 0 K

2 SnBr2 + CsBr -> CsSn2Br5   -0.34 ± 0.06 eV
2 EuO + Sc2O3 -> Eu2Sc2O5   0.28 ± 0.15 eV

* * *

Polymorphs of SnBr2 (±7 meV/atom)

A) P4_2/mnm, 106.1 Å³ per formula unit, energy above the lowest 63 meV/atom; a = 6.966 Å, c = 4.375 Å
   Sn (0.500, 0.500, 0.000): 6 Br at 2.94–2.96 Å
   Br (0.798, 0.798, 0.000): 3 Sn at 2.94–2.96 Å
B) P6_3/m, 92.5 Å³ per formula unit, energy above the lowest 3 meV/atom; a = 12.175 Å, c = 4.322 Å
   Sn (0.305, 0.414, 0.250): 8 Br at 2.81–3.61 Å
   Br (0.233, 0.242, 0.750): 3 Sn at 2.83–3.32 Å
   Br (0.517, 0.381, 0.250): 5 Sn at 2.81–3.61 Å
C) P-3m1, 99.5 Å³ per formula unit, energy above the lowest 56 meV/atom; a = 4.314 Å, c = 6.171 Å
   Sn (0.000, 0.000, 0.000): 6 Br at 2.98 Å
   Br (0.667, 0.333, 0.734): 3 Sn at 2.98 Å
D) Pnma, 90.9 Å³ per formula unit, energy above the lowest 0 meV/atom; a = 8.390 Å, b = 4.173 Å, c = 10.386 Å
   Sn (0.372, 0.750, 0.668): 6 Br at 2.77–3.38 Å
   Br (0.668, 0.750, 0.551): 4 Sn at 2.77–3.38 Å
   Br (0.987, 0.750, 0.318): 2 Sn at 2.86 Å